# Crystal structures (calculated, ±3 kJ/mol per atom)

CdPb6TeO10
Space group C222_1 (No. 20), 72 atoms in the conventional cell
Cell: a = 9.085 Å, b = 11.534 Å, c = 11.295 Å
Cd ×4 at 0.5000 0.0781 0.7500
Te ×4 at 0.6740 0.0000 0.5000
Pb ×8 at 0.7081 0.2146 0.2610
Pb ×4 at 0.5000 0.5075 0.7500
Pb ×8 at 0.4968 0.7195 0.4847
Pb ×4 at 0.2988 0.0000 0.5000
O ×8 at 0.5154 0.0601 0.3982
O ×8 at 0.3515 0.8263 0.3723
O ×8 at 0.8158 0.9310 0.6054
O ×8 at 0.6690 0.8596 0.4075
O ×8 at 0.8757 0.1233 0.1549
Volume 295.9 Å³ per formula unit, formation energy -2111 kJ/mol

---

CdPt9O12
Space group Pmmm (No. 47), 44 atoms in the conventional cell
Cell: a = 5.630 Å, b = 5.641 Å, c = 16.866 Å
Cd ×2 at 0.5000 0.0000 0.8306
Pt ×2 at 0.5000 0.5000 0.9171
Pt ×2 at 0.5000 0.5000 0.2546
Pt ×2 at 0.5000 0.5000 0.5817
Pt ×4 at 0.7518 0.0000 0.6620
Pt ×2 at 0.7550 0.0000 0.0000
Pt ×4 at 0.0000 0.2544 0.8310
Pt ×2 at 0.0000 0.2518 0.5000
O ×8 at 0.7419 0.2408 0.9128
O ×8 at 0.7416 0.2416 0.2503
O ×8 at 0.7501 0.2525 0.5817
Volume 267.8 Å³ per formula unit, formation energy -1195 kJ/mol

---

CdPt3O6
Space group Cmmm (No. 65), 20 atoms in the conventional cell
Cell: a = 7.195 Å, b = 10.151 Å, c = 3.152 Å
Cd ×2 at 0.5000 0.0000 0.5000
Pt ×4 at 0.7500 0.2500 0.0000
Pt ×2 at 0.0000 0.0000 0.5000
O ×8 at 0.2065 0.1294 0.5000
O ×4 at 0.5000 0.8372 0.0000
Volume 115.1 Å³ per formula unit, formation energy -774 kJ/mol

---

Sr3CdPtO6
Space group R-3c (No. 167), 66 atoms in the conventional cell
Cell: a = 9.591 Å, c = 11.575 Å
Sr ×18 at 0.3642 0.3642 0.2500
Cd ×6 at 0.6667 0.3333 0.5833
Pt ×6 at 0.6667 0.3333 0.3333
O ×36 at 0.3107 0.8233 0.2730
Volume 153.7 Å³ per formula unit, formation energy -2403 kJ/mol
Same arrangement of atoms: Sr3DyRhO6, Sr3NiPtO6, Sr3ErRhO6, NaSr3BiO6

---

Rb6CdO4
Space group P6_3mc (No. 186), 22 atoms in the conventional cell
Cell: a = 8.997 Å, c = 6.878 Å
Rb ×6 at 0.4630 0.9260 0.6132
Rb ×6 at 0.8567 0.7134 0.7845
Cd ×2 at 0.6667 0.3333 0.5059
O ×2 at 0.6667 0.3333 0.8266
O ×6 at 0.1961 0.3922 0.8995
Volume 241.1 Å³ per formula unit, formation energy -1321 kJ/mol
Same arrangement of atoms: Na6CoO4, Na6MnSe4, Na6BeO4, K6CoSe4

---

Rb2Cd2O3
Space group P2_1/c (No. 14), 14 atoms in the conventional cell
Cell: a = 6.426 Å, b = 6.754 Å, c = 6.807 Å, β = 115.81 °
Rb ×4 at 0.3187 0.6433 0.0747
Cd ×4 at 0.8329 0.8796 0.0718
O ×4 at 0.9025 0.6216 0.2806
O ×2 at 0.5000 0.0000 0.0000
Volume 133.0 Å³ per formula unit, formation energy -892 kJ/mol

---

RbCdO3
Space group Pm-3m (No. 221), 5 atoms in the conventional cell
Cell: a = 4.404 Å
Rb ×1 at 0.5000 0.5000 0.5000
Cd ×1 at 0.0000 0.0000 0.0000
O ×3 at 0.0000 0.0000 0.5000
Volume 85.4 Å³ per formula unit, formation energy -168 kJ/mol
Same arrangement of atoms: CsSeBr3, TmGeO3, EuReO3, NaTaO3

---

Rb2Cd2S3O12
Space group P1 (No. 1), 76 atoms in the conventional cell
Cell: a = 10.167 Å, b = 10.315 Å, c = 10.763 Å, α = 90.09 °, β = 90.88 °, γ = 90.09 °
Rb: neighbours 12 to 15 O at 2.76–3.75 Å
Cd: neighbours 5 to 6 O at 2.15–2.41 Å
S: neighbours 3 to 4 O at 1.44–1.65 Å
O: neighbours 0 to 1 S at 1.44–1.65 Å, 0 to 1 Cd at 2.15–2.41 Å, 1 to 3 Rb at 2.76–3.75 Å, 0 to 1 O at 1.47 Å
Volume 282.2 Å³ per formula unit, formation energy -2926 kJ/mol